Relaxed crystal structures (calculated, from a machine-learned potential, ±1.2 kcal/mol per atom)

### MnBi2I8O8
Space group P-1 (No. 2), 38 atoms in the conventional cell
Cell: a = 7.579 Å, b = 8.117 Å, c = 15.846 Å, α = 81.32 °, β = 76.94 °, γ = 77.52 °
Mn ×1 at 0.0000 0.5000 0.5000
Mn ×1 at 0.0000 0.0000 0.0000
Bi ×2 at 0.5395 0.7538 0.9830
Bi ×2 at 0.4893 0.7690 0.4707
I ×2 at 0.5984 0.5059 0.8533
I ×2 at 0.5745 0.0525 0.3324
I ×2 at 0.6190 0.0405 0.8540
I ×2 at 0.5331 0.5091 0.3585
I ×2 at 0.1481 0.2885 0.8063
I ×2 at 0.0739 0.2592 0.3074
I ×2 at 0.1471 0.6610 0.9095
I ×2 at 0.9492 0.8840 0.4175
O ×2 at 0.0697 0.4382 0.3682
O ×2 at 0.0188 0.1280 0.8725
O ×2 at 0.1273 0.7290 0.4693
O ×2 at 0.9153 0.7777 0.9623
O ×2 at 0.7776 0.7082 0.4677
O ×2 at 0.2595 0.8142 0.9652
O ×2 at 0.8505 0.9481 0.6220
O ×2 at 0.9808 0.4916 0.1615
Volume 460.9 Å³ per formula unit, formation energy -182 kcal/mol

### K2NaH10IO10
Space group P-1 (No. 2), 48 atoms in the conventional cell
Cell: a = 6.749 Å, b = 7.252 Å, c = 10.651 Å, α = 80.03 °, β = 71.81 °, γ = 86.45 °
K ×2 at 0.0254 0.3447 0.3706
K ×2 at 0.5828 0.3070 0.8499
Na ×2 at 0.4428 0.8088 0.7699
H ×2 at 0.8149 0.9757 0.0436
H ×2 at 0.7645 0.0197 0.4241
H ×2 at 0.2139 0.1470 0.1347
H ×2 at 0.2559 0.3577 0.0697
H ×2 at 0.4726 0.4804 0.6324
H ×2 at 0.6033 0.6444 0.5341
H ×2 at 0.7890 0.1007 0.6198
H ×2 at 0.5630 0.1179 0.6099
H ×2 at 0.1783 0.5058 0.8927
H ×2 at 0.1392 0.6138 0.0139
I ×2 at 0.8952 0.8215 0.2492
O ×2 at 0.7236 0.9275 0.1348
O ×2 at 0.8180 0.0547 0.3262
O ×2 at 0.6439 0.7260 0.3653
O ×2 at 0.1158 0.9504 0.1245
O ×2 at 0.9588 0.6113 0.1693
O ×2 at 0.0417 0.7401 0.3667
O ×2 at 0.2948 0.2584 0.1313
O ×2 at 0.5597 0.5859 0.6289
O ×2 at 0.6831 0.0308 0.6012
O ×2 at 0.2512 0.5717 0.9395
Volume 243.9 Å³ per formula unit, formation energy -672 kcal/mol

### Na2Mg3GeS6O24
Space group P3 (No. 143), 108 atoms in the conventional cell
Cell: a = 8.276 Å, c = 21.954 Å
Na ×1 at 0.3333 0.6667 0.5019
Na ×1 at 0.3333 0.6667 0.0035
Na ×1 at 0.0000 0.0000 0.8360
Na ×1 at 0.0000 0.0000 0.3380
Na ×1 at 0.6667 0.3333 0.1761
Na ×1 at 0.6667 0.3333 0.6620
Mg ×1 at 0.3333 0.6667 0.6400
Mg ×1 at 0.3333 0.6667 0.1458
Mg ×1 at 0.0000 0.0000 0.6850
Mg ×1 at 0.0000 0.0000 0.1880
Mg ×1 at 0.0000 0.0000 0.9836
Mg ×1 at 0.0000 0.0000 0.4839
Mg ×1 at 0.6667 0.3333 0.5216
Mg ×1 at 0.6667 0.3333 0.3184
Mg ×1 at 0.6667 0.3333 0.8046
Ge ×1 at 0.3333 0.6667 0.3490
Ge ×1 at 0.3333 0.6667 0.8496
Ge ×1 at 0.6667 0.3333 0.0151
S ×3 at 0.6250 0.6716 0.2499
S ×3 at 0.6244 0.9515 0.7525
S ×3 at 0.2997 0.0060 0.5852
S ×3 at 0.3041 0.2975 0.0793
S ×3 at 0.9586 0.3449 0.9146
S ×3 at 0.9696 0.6313 0.4137
O ×3 at 0.5466 0.7307 0.3017
O ×3 at 0.5441 0.8475 0.8142
O ×3 at 0.1716 0.7051 0.7030
O ×3 at 0.1395 0.4594 0.1931
O ×3 at 0.2280 0.0410 0.6420
O ×3 at 0.2210 0.1951 0.1345
O ×3 at 0.7692 0.9483 0.0272
O ×3 at 0.8218 0.7824 0.5318
O ×3 at 0.8823 0.4028 0.9675
O ×3 at 0.8858 0.5230 0.4677
O ×3 at 0.4318 0.2764 0.3614
O ×3 at 0.4701 0.1399 0.8597
O ×3 at 0.4016 0.5348 0.4013
O ×3 at 0.3469 0.8447 0.9122
O ×3 at 0.2613 0.8118 0.5839
O ×3 at 0.3794 0.4979 0.0851
O ×3 at 0.9919 0.8118 0.7575
O ×3 at 0.9837 0.1765 0.2497
O ×3 at 0.9565 0.1723 0.9268
O ×3 at 0.0452 0.8310 0.4217
O ×3 at 0.7370 0.2038 0.0677
O ×3 at 0.6295 0.4976 0.5842
O ×3 at 0.5925 0.4830 0.2585
O ×3 at 0.5961 0.1115 0.7514
Volume 434.1 Å³ per formula unit, formation energy -1668 kcal/mol
Same arrangement of atoms: Na2Ca3SnS6O24, Na2Mg3SnS6O24, Na2Zn3HfS6O24, Na2Mg3ZrS6O24

### FeO2
Space group Fd-3m (No. 227), 48 atoms in the conventional cell, origin choice 2
Cell: a = 7.920 Å
Fe ×16 at 0.5000 0.5000 0.5000
O ×32 at 0.2372 0.0128 0.5128
Volume 31.1 Å³ per formula unit, formation energy -79 kcal/mol
Same arrangement of atoms: MnBr2, SnO2, MnO2, SnS2

### CaCl2
Space group Pbcn (No. 60), 12 atoms in the conventional cell
Cell: a = 6.241 Å, b = 7.598 Å, c = 6.887 Å
Ca ×4 at 0.5000 0.3464 0.7500
Cl ×8 at 0.7396 0.6067 0.9228
Volume 81.7 Å³ per formula unit, formation energy -191 kcal/mol

### Ba2ZnMoO6
Space group Fm-3m (No. 225), 40 atoms in the conventional cell
Cell: a = 8.070 Å
Ba ×8 at 0.7500 0.7500 0.7500
Zn ×4 at 0.0000 0.0000 0.0000
Mo ×4 at 0.5000 0.0000 0.0000
O ×24 at 0.7375 0.0000 0.0000
Volume 131.4 Å³ per formula unit, formation energy -607 kcal/mol
Same arrangement of atoms: Rb2KGaBr6, Cs2KSbF6, Rb2NaTaCl6, Cs2LiLaBr6

### AlSi3O8
Space group P2_1 (No. 4), 24 atoms in the conventional cell
Cell: a = 4.844 Å, b = 8.880 Å, c = 8.544 Å, β = 94.27 °
Al ×2 at 0.6320 0.6358 0.5486
Si ×2 at 0.3378 0.2091 0.0935
Si ×2 at 0.8383 0.3802 0.9716
Si ×2 at 0.8855 0.3203 0.6151
O ×2 at 0.2743 0.9524 0.4746
O ×2 at 0.9160 0.8279 0.9035
O ×2 at 0.0580 0.8510 0.2019
O ×2 at 0.4603 0.1764 0.2684
O ×2 at 0.4323 0.7793 0.0122
O ×2 at 0.7748 0.5561 0.9937
O ×2 at 0.1444 0.2551 0.5367
O ×2 at 0.6742 0.1652 0.5950
Volume 183.2 Å³ per formula unit, formation energy -802 kcal/mol

### K3Dy
Space group P6_3/mmc (No. 194), 8 atoms in the conventional cell
Cell: a = 8.961 Å, c = 7.376 Å
K ×6 at 0.3375 0.1688 0.7500
Dy ×2 at 0.6667 0.3333 0.2500
Volume 256.6 Å³ per formula unit, formation energy 45 kcal/mol
Same arrangement of atoms: Ho3Er, Hf3Bi, Ni3Sb, TmPu3